## Relaxed crystal structures (computed, from a machine-learned potential, ±3 kJ/mol per atom)

### Nb3GeS6
Space group P6_3/mcm (No. 193), 20 atoms in the conventional cell
Cell: a = 5.751 Å, c = 13.380 Å
Nb ×4 at 0.6667 0.3333 0.7500
Nb ×2 at 0.0000 0.0000 0.7500
Ge ×2 at 0.0000 0.0000 0.5000
S ×12 at 0.6647 0.6647 0.1330
Volume 191.6 Å³ per formula unit, formation energy -1067 kJ/mol

---

### Ti10O13
Space group C2/m (No. 12), 46 atoms in the conventional cell
Cell: a = 9.248 Å, b = 4.114 Å, c = 12.036 Å, β = 94.34 °
Ti ×4 at 0.1691 0.0000 0.5403
Ti ×4 at 0.9498 0.5000 0.6258
Ti ×4 at 0.1159 0.5000 0.1560
Ti ×4 at 0.9355 0.0000 0.2306
Ti ×4 at 0.1921 0.5000 0.9280
O ×4 at 0.9629 0.0000 0.6105
O ×4 at 0.2610 0.0000 0.6963
O ×4 at 0.1416 0.5000 0.5402
O ×4 at 0.1203 0.0000 0.1519
O ×4 at 0.9191 0.5000 0.2270
O ×4 at 0.1869 0.0000 0.9207
O ×2 at 0.0000 0.5000 0.0000
Volume 228.3 Å³ per formula unit, formation energy -6630 kJ/mol